# Lowest-energy products of mixtures of solids, 0 K (calculated, machine-learned potential)

Li2S + PdS2: no products of lower energy found

TaI5 + SiI4: no products of lower energy found

ReSe2 + 2 Sr = Re + 2 SrSe
Formation energies (kJ/mol): ReSe2 -129.6; Sr 0.0; Re 0.0; SrSe -459.5.
ΔE = 1×(0.0) + 2×(-459.5) − 1×(-129.6) − 2×(0.0) ≈ -789 ± 18 kJ/mol

3 P2O5 + 2 BaO = Ba2P6O17
Formation energies (kJ/mol): P2O5 -1521.87; BaO -552.79; Ba2P6O17 -6524.80.
ΔE = 1×(-6524.80) − 3×(-1521.87) − 2×(-552.79) ≈ -854 ± 40 kJ/mol